Polymorphs of MgTb2Nb2O8 (computed, from a machine-learned potential, ±7 meV/atom)

1) P1, 157.9 Å³ per formula unit, relative energy 176 meV/atom
   Tb: 8 O at 2.31–2.63 Å
   Mg: 4 O at 1.90–1.99 Å
   Nb: 6 O at 1.87–2.38 Å
   O: 0 to 1 Mg at 1.90–1.99 Å, 1 to 2 Nb at 1.87–2.38 Å, 2 Tb at 2.31–2.63 Å
2) C2/m, 167.6 Å³ per formula unit, relative energy 0 meV/atom
   Tb: 6 O at 2.21–2.37 Å
   Mg: 6 O at 2.04–2.15 Å
   Nb: 6 O at 1.98–2.18 Å, 1 Nb at 2.66 Å
   O: 1 to 2 Nb at 1.98–2.18 Å, 1 to 2 Tb at 2.21–2.37 Å, 0 to 1 Mg at 2.04–2.15 Å
3) P1, 176.0 Å³ per formula unit, relative energy 178 meV/atom
   Tb: 7 O at 2.22–2.56 Å
   Mg: 5 O at 1.96–2.05 Å
   Nb: 5 O at 1.83–2.30 Å, 1 Nb at 2.70 Å
   O: 1 to 2 Nb at 1.83–2.30 Å, 0 to 1 Mg at 1.96–2.05 Å, 1 to 2 Tb at 2.22–2.56 Å